# Relaxed crystal structures (computed, ±0.7 kcal/mol per atom)

### FeOF
Space group Pmn2_1 (No. 31), 18 atoms in the conventional cell
Cell: a = 3.015 Å, b = 4.638 Å, c = 13.881 Å
Fe ×2; neighbours 4 O at 1.95–1.97 Å, 2 F at 2.04–2.12 Å
Fe ×2; neighbours 3 O at 1.85–1.90 Å, 3 F at 2.10–2.18 Å
Fe ×2; neighbours 2 O at 1.85–1.90 Å, 4 F at 2.01 Å
O ×2; neighbours 3 Fe at 1.90 Å
O ×2; neighbours 3 Fe at 1.85–1.95 Å
O ×2; neighbours 3 Fe at 1.85–1.97 Å
F ×2; neighbours 3 Fe at 2.01–2.12 Å
F ×2; neighbours 3 Fe at 2.02–2.18 Å
F ×2; neighbours 3 Fe at 2.04–2.10 Å
Volume 32.4 Å³ per formula unit, formation energy -142 kcal/mol

---

### CaB2O4
Space group Pbcn (No. 60), 28 atoms in the conventional cell
Cell: a = 11.577 Å, b = 4.269 Å, c = 6.168 Å
Ca ×4; neighbours 8 O at 2.33–2.71 Å
B ×8; neighbours 3 O at 1.32–1.40 Å
O ×8; neighbours 2 B at 1.39 Å, 1 Ca at 2.53 Å
O ×8; neighbours 1 B at 1.32 Å, 3 Ca at 2.33–2.71 Å
Volume 76.2 Å³ per formula unit, formation energy -490 kcal/mol

---

### SmGeO3
Space group Pm-3m (No. 221), 5 atoms in the conventional cell
Cell: a = 3.812 Å
Sm ×1; neighbours 12 O at 2.70 Å
Ge ×1; neighbours 6 O at 1.91 Å
O ×3; neighbours 2 Ge at 1.91 Å, 4 Sm at 2.70 Å
Volume 55.4 Å³ per formula unit, formation energy -295 kcal/mol


# Relaxed crystal structures (±0.05 eV/atom)

### Mn3Ge
Space group Fm-3m (No. 225), 16 atoms in the conventional cell
Cell: a = 5.786 Å
Mn ×8 at 0.2500 0.7500 0.7500; neighbours 10 Mn at 2.51–2.89 Å, 4 Ge at 2.51 Å
Mn ×4 at 0.5000 0.5000 0.5000; neighbours 8 Mn at 2.51 Å, 6 Ge at 2.89 Å
Ge ×4 at 0.0000 0.0000 0.0000; neighbours 14 Mn at 2.51–2.89 Å
Volume 48.4 Å³ per formula unit, formation energy -0.120 eV/atom

### Zr3PO2
Space group P-3m1 (No. 164), 6 atoms in the conventional cell
Cell: a = 3.401 Å, c = 8.278 Å
Zr ×2 at 0.3333 0.6667 0.7014; neighbours 3 O at 2.36 Å, 3 P at 2.58 Å
Zr ×1 at 0.0000 0.0000 0.0000; neighbours 6 O at 2.29 Å
P ×1 at 0.0000 0.0000 0.5000; neighbours 6 Zr at 2.58 Å
O ×2 at 0.3333 0.6667 0.1413; neighbours 6 Zr at 2.29–2.36 Å
Volume 82.9 Å³ per formula unit, formation energy -2.081 eV/atom

### Ca2B5O13
Space group P2_1/c (No. 14), 80 atoms in the conventional cell
Cell: a = 12.799 Å, b = 6.915 Å, c = 12.172 Å, β = 117.37 °
Ca ×4 at 0.9852 0.2456 0.4151; neighbours 8 O at 2.34–2.60 Å
Ca ×4 at 0.2936 0.2737 0.9258; neighbours 7 O at 2.34–2.67 Å
B ×4 at 0.2422 0.7601 0.8918; neighbours 4 O at 1.43–1.52 Å
B ×4 at 0.0185 0.7260 0.3349; neighbours 4 O at 1.43–1.46 Å
B ×4 at 0.1725 0.9698 0.0037; neighbours 4 O at 1.44–1.48 Å
B ×4 at 0.2901 0.2926 0.6598; neighbours 4 O at 1.42–1.45 Å
B ×4 at 0.2747 0.8827 0.2273; neighbours 3 O at 1.36 Å
O ×4 at 0.6990 0.2558 0.6843; neighbours 2 B at 1.36–1.44 Å
O ×4 at 0.3046 0.6032 0.9748; neighbours 1 B at 1.45 Å, 1 Ca at 2.34 Å
O ×4 at 0.2475 0.9457 0.9457; neighbours 2 B at 1.43 Å, 1 Ca at 2.38 Å
O ×4 at 0.1137 0.7909 0.3104; neighbours 2 B at 1.45–1.52 Å, 1 Ca at 2.46 Å
O ×4 at 0.0039 0.0922 0.6178; neighbours 1 B at 1.46 Å, 2 Ca at 2.39–2.59 Å
O ×4 at 0.9104 0.7985 0.7199; neighbours 1 B at 1.46 Å, 2 Ca at 2.40–2.57 Å
O ×4 at 0.0468 0.9347 0.9177; neighbours 2 B at 1.43–1.48 Å, 2 Ca at 2.34–2.60 Å
O ×4 at 0.2021 0.8337 0.1075; neighbours 2 B at 1.36–1.48 Å, 1 Ca at 2.36 Å
O ×4 at 0.1841 0.3291 0.5462; neighbours 2 B at 1.45–1.47 Å, 2 Ca at 2.37–2.55 Å
O ×4 at 0.3239 0.0974 0.6922; neighbours 1 B at 1.42 Å, 1 O at 1.55 Å
O ×4 at 0.3926 0.2329 0.6464; neighbours 1 B at 1.45 Å, 1 O at 1.55 Å, 1 Ca at 2.39 Å
O ×4 at 0.3104 0.4288 0.7578; neighbours 2 B at 1.37–1.45 Å, 1 Ca at 2.41 Å
O ×4 at 0.4874 0.0741 0.9712; neighbours 1 O at 1.20 Å, 1 Ca at 2.67 Å
Volume 239.2 Å³ per formula unit, formation energy -2.165 eV/atom